## Mixtures of solids and their lowest-energy products at 0 K (computed, machine-learned potential)

AsCl3 + La = As + LaCl3   -7.77 ± 0.1 eV
3 AsCl5 + 5 Pm = 3 As + 5 PmCl3   -39.64 ± 0.5 eV
Ta2O5 + PdO: no products of lower energy found
Hg2Cl2 + In = 2 Hg + InCl2   -0.91 ± 0.1 eV
NiS + Y2S3: no products of lower energy found
Zr3N4 + BN: no products of lower energy found